## Crystal structures (computed, machine-learned potential, ±0.7 kcal/mol per atom)

CaNiP2O7
Space group P-1 (No. 2), 22 atoms in the conventional cell
Cell: a = 6.373 Å, b = 6.484 Å, c = 6.524 Å, α = 66.31 °, β = 87.72 °, γ = 82.71 °
Ca ×2 at 0.8658 0.2656 0.1894
Ni ×2 at 0.6466 0.0998 0.7790
P ×2 at 0.1406 0.2319 0.7476
P ×2 at 0.6266 0.6385 0.6719
O ×2 at 0.7778 0.6030 0.4830
O ×2 at 0.9690 0.1087 0.7069
O ×2 at 0.5883 0.2549 0.4401
O ×2 at 0.3777 0.6021 0.1544
O ×2 at 0.9368 0.6181 0.1351
O ×2 at 0.6726 0.9490 0.1348
O ×2 at 0.2712 0.2054 0.2539
Volume 122.4 Å³ per formula unit, formation energy -670 kcal/mol

---

Ca17Ni19P24O96
Space group P1 (No. 1), 156 atoms in the conventional cell
Cell: a = 9.918 Å, b = 12.288 Å, c = 16.925 Å, α = 99.17 °, β = 90.24 °, γ = 113.04 °
Ca: neighbours 7 to 9 O at 2.19–3.15 Å
Ni: neighbours 5 to 6 O at 1.94–2.35 Å
P: neighbours 4 O at 1.51–1.57 Å
O: neighbours 1 P at 1.51–1.57 Å, 0 to 2 Ni at 1.94–2.35 Å, 0 to 3 Ca at 2.19–3.15 Å
Volume 1868.8 Å³ per formula unit, formation energy -9384 kcal/mol

---

CaNiP4O12
Space group C2/c (No. 15), 72 atoms in the conventional cell
Cell: a = 12.061 Å, b = 8.687 Å, c = 9.703 Å, β = 118.11 °
Ca ×4 at 0.0000 0.9488 0.7500
Ni ×4 at 0.7500 0.7500 0.5000
P ×8 at 0.8081 0.5005 0.8017
P ×8 at 0.9964 0.7188 0.0294
O ×8 at 0.9145 0.3809 0.8205
O ×8 at 0.8768 0.6103 0.9488
O ×8 at 0.7641 0.5842 0.6540
O ×8 at 0.7117 0.4141 0.8279
O ×8 at 0.0578 0.7341 0.9264
O ×8 at 0.9583 0.8602 0.0778
Volume 224.2 Å³ per formula unit, formation energy -1058 kcal/mol

---

CaNi2P4O14
Space group P1 (No. 1), 21 atoms in the conventional cell
Cell: a = 6.039 Å, b = 6.040 Å, c = 7.158 Å, α = 65.99 °, β = 85.94 °, γ = 82.84 °
Ca ×1 at 0.1919 0.6441 0.9217
Ni ×1 at 0.6361 0.0807 0.7722
Ni ×1 at 0.3592 0.9265 0.2260
P ×1 at 0.1266 0.2150 0.7386
P ×1 at 0.8674 0.7984 0.2434
P ×1 at 0.6099 0.6569 0.6413
P ×1 at 0.3975 0.3482 0.3510
O ×1 at 0.8032 0.6752 0.4816
O ×1 at 0.1920 0.3272 0.5044
O ×1 at 0.9528 0.0406 0.7634
O ×1 at 0.0473 0.9614 0.2303
O ×1 at 0.6029 0.2257 0.4711
O ×1 at 0.3943 0.7856 0.5325
O ×1 at 0.3962 0.6206 0.2129
O ×1 at 0.5874 0.3907 0.7784
O ×1 at 0.9337 0.6055 0.1684
O ×1 at 0.0556 0.4105 0.8075
O ×1 at 0.6571 0.9659 0.1374
O ×1 at 0.3318 0.0390 0.8519
O ×1 at 0.3369 0.2498 0.1969
O ×1 at 0.6631 0.7614 0.7949
Volume 236.6 Å³ per formula unit, formation energy -1072 kcal/mol